Crystal structures (computed, from a machine-learned potential, ±0.04 eV per atom)

### NaU2Cl6
Space group P-3 (No. 147), 9 atoms in the conventional cell
Cell: a = 7.735 Å, c = 3.996 Å
Na ×1 at 0.0000 0.0000 0.5000; neighbours 6 Cl at 2.86 Å
U ×2 at 0.6667 0.3333 0.7486; neighbours 9 Cl at 2.91–3.01 Å
Cl ×6 at 0.3025 0.3782 0.7507; neighbours 1 Na at 2.86 Å, 3 U at 2.91–3.01 Å
Volume 207.1 Å³ per formula unit, formation energy -18.43 eV per formula unit

### NaU2Cl6
Space group P2_1/c (No. 14), 18 atoms in the conventional cell
Cell: a = 7.708 Å, b = 4.021 Å, c = 15.418 Å, β = 119.93 °
Na ×2 at 0.0000 0.0000 0.5000; neighbours 6 Cl at 2.85 Å
U ×4 at 0.6666 0.7514 0.6666; neighbours 9 Cl at 2.92–3.00 Å
Cl ×4 at 0.3783 0.2511 0.5381; neighbours 1 Na at 2.86 Å, 3 U at 2.92–3.00 Å
Cl ×4 at 0.6977 0.2512 0.8107; neighbours 1 Na at 2.86 Å, 3 U at 2.92–3.00 Å
Cl ×4 at 0.0762 0.7511 0.8490; neighbours 1 Na at 2.85 Å, 3 U at 2.92–3.00 Å
Volume 207.1 Å³ per formula unit, formation energy -18.43 eV per formula unit